Relaxed crystal structure (computed, machine-learned potential, ±1.2 kcal/mol per atom)

SrMg2
Space group P-3m1 (No. 164), 6 atoms in the conventional cell
Cell: a = 3.804 Å, c = 16.101 Å
Sr ×2 at 0.3333 0.6667 0.1111; neighbours 3 Mg at 3.60 Å, 9 Sr at 3.80–4.20 Å
Mg ×2 at 0.3333 0.6667 0.4300; neighbours 6 Mg at 3.15–3.17 Å
Mg ×2 at 0.6667 0.3333 0.2881; neighbours 3 Mg at 3.17 Å, 3 Sr at 3.60 Å
Volume 100.9 Å³ per formula unit, formation energy 13 kcal/mol